# Relaxed crystal structures (calculated, ±5 kJ/mol per atom)

### WSi3
Space group C2/m (No. 12), 16 atoms in the conventional cell
Cell: a = 6.404 Å, b = 7.891 Å, c = 5.236 Å, β = 120.66 °
Si ×8 at 0.4723 0.2983 0.2518; neighbours 2 Si at 2.44–2.49 Å, 3 W at 2.56–2.65 Å
Si ×4 at 0.6925 0.0000 0.2953; neighbours 3 W at 2.45–2.63 Å, 2 Si at 2.49 Å
W ×4 at 0.2717 0.0000 0.1836; neighbours 9 Si at 2.45–2.65 Å, 2 W at 3.00–3.11 Å
Volume 56.9 Å³ per formula unit, formation energy 43 kJ/mol

### ZrW4Si
Space group F-43m (No. 216), 24 atoms in the conventional cell
Cell: a = 7.456 Å
Zr ×4 at 0.7500 0.7500 0.7500; neighbours 12 W at 3.09 Å, 4 Si at 3.23 Å
Si ×4 at 0.5000 0.0000 0.0000; neighbours 12 W at 3.09 Å, 4 Zr at 3.23 Å
W ×16 at 0.3745 0.8745 0.6255; neighbours 6 W at 2.63–2.65 Å, 3 Si at 3.09 Å, 3 Zr at 3.09 Å
Volume 103.6 Å³ per formula unit, formation energy 212 kJ/mol
Same arrangement of atoms: HoCu4Ag, UPt4Au, YErAl4, YbLuAl4

### Y3Si
Space group Pm-3m (No. 221), 4 atoms in the conventional cell
Cell: a = 4.628 Å
Y ×3 at 0.0000 0.5000 0.5000; neighbours 14 Y at 3.27–4.63 Å, 4 Si at 3.27 Å
Si ×1 at 0.0000 0.0000 0.0000; neighbours 12 Y at 3.27 Å
Volume 99.1 Å³ per formula unit, formation energy -88 kJ/mol
Same arrangement of atoms: Th3B, Ce3Al, Sm3Np, Hf3Ag

### YSi3
Space group I4/mmm (No. 139), 32 atoms in the conventional cell
Cell: a = 7.174 Å, c = 10.786 Å
Y ×4 at 0.0000 0.0000 0.8292; neighbours 12 Si at 2.99–3.24 Å, 5 Y at 3.68 Å
Y ×4 at 0.0000 0.5000 0.7500; neighbours 12 Si at 2.97–3.01 Å, 4 Y at 3.69 Å
Si ×8 at 0.0000 0.3282 0.0000; neighbours 5 Si at 2.47–2.56 Å, 4 Y at 2.97–2.99 Å
Si ×16 at 0.3136 0.3136 0.8879; neighbours 3 Si at 2.42–2.56 Å, 4 Y at 3.01–3.24 Å
Volume 69.4 Å³ per formula unit, formation energy -134 kJ/mol
Same arrangement of atoms: CaSi3, HoSi3

---

# Relaxed crystal structure (±0.05 eV per atom)

### Y5Si4
Space group Pnma (No. 62), 36 atoms in the conventional cell
Cell: a = 7.363 Å, b = 14.502 Å, c = 7.669 Å
Y ×8 at 0.1805 0.3768 0.1790; neighbours 6 Si at 2.84–3.01 Å, 10 Y at 3.38–4.04 Å
Y ×8 at 0.0246 0.4035 0.6813; neighbours 7 Si at 3.01–3.59 Å, 11 Y at 3.49–4.45 Å
Y ×4 at 0.3484 0.2500 0.5125; neighbours 6 Si at 2.88–3.28 Å, 8 Y at 3.38–3.51 Å
Si ×8 at 0.1495 0.5395 0.9716; neighbours 1 Si at 2.52 Å, 8 Y at 2.84–3.59 Å
Si ×4 at 0.9764 0.2500 0.3976; neighbours 1 Si at 2.53 Å, 8 Y at 2.88–3.28 Å
Si ×4 at 0.2310 0.2500 0.8717; neighbours 1 Si at 2.53 Å, 8 Y at 2.89–3.13 Å
Volume 204.7 Å³ per formula unit, formation energy -7.57 eV per formula unit